# Relaxed crystal structures (calculated, ±0.05 eV/atom)

### Pb3U11O36
Space group Pmmn (No. 59), 100 atoms in the conventional cell, origin choice 2
Cell: a = 8.389 Å, b = 28.422 Å, c = 6.748 Å
U ×2 at 0.7500 0.7500 0.3201; neighbours 7 O at 1.83–2.44 Å
U ×4 at 0.7500 0.6163 0.2419; neighbours 7 O at 1.83–2.44 Å
U ×4 at 0.7500 0.5371 0.7702; neighbours 7 O at 1.90–2.46 Å
U ×4 at 0.7500 0.6777 0.7741; neighbours 7 O at 1.96–3.26 Å
U ×4 at 0.7500 0.3227 0.2220; neighbours 6 O at 1.87–2.23 Å
U ×4 at 0.7500 0.4687 0.2234; neighbours 6 O at 1.97–2.30 Å
Pb ×2 at 0.7500 0.2500 0.7611; neighbours 7 O at 2.43–2.70 Å
Pb ×4 at 0.7500 0.3962 0.6887; neighbours 7 O at 2.44–2.73 Å
O ×4 at 0.5321 0.7500 0.3227; neighbours 1 U at 1.83 Å, 1 Pb at 2.43 Å
O ×8 at 0.5314 0.6154 0.2372; neighbours 1 U at 1.83 Å, 1 Pb at 2.44 Å
O ×8 at 0.4761 0.4668 0.2218; neighbours 2 U at 1.90–2.30 Å
O ×8 at 0.4842 0.3236 0.2273; neighbours 2 U at 1.96–2.23 Å
O ×4 at 0.7500 0.6928 0.0785; neighbours 3 U at 2.10–2.44 Å
O ×4 at 0.7500 0.5357 0.1354; neighbours 3 U at 2.00–2.46 Å
O ×4 at 0.7500 0.3993 0.2850; neighbours 2 U at 2.02–2.22 Å, 1 Pb at 2.73 Å
O ×2 at 0.7500 0.2500 0.1496; neighbours 2 U at 2.12 Å, 1 Pb at 2.62 Å
O ×2 at 0.7500 0.7500 0.6820; neighbours 3 U at 2.15–2.44 Å
O ×4 at 0.7500 0.6087 0.9049; neighbours 3 U at 2.15–2.28 Å
O ×4 at 0.7500 0.4597 0.9334; neighbours 2 U at 1.97–2.46 Å, 1 Pb at 2.45 Å
O ×4 at 0.7500 0.3340 0.9483; neighbours 1 U at 1.87 Å, 2 Pb at 2.49–2.70 Å
O ×4 at 0.7500 0.6758 0.4601; neighbours 3 U at 2.12–2.31 Å
O ×4 at 0.7500 0.5788 0.5285; neighbours 3 U at 2.01–3.26 Å
O ×4 at 0.7500 0.4802 0.5106; neighbours 2 U at 1.97–2.39 Å, 1 Pb at 2.67 Å
O ×4 at 0.7500 0.3123 0.4961; neighbours 1 U at 1.87 Å, 2 Pb at 2.52–2.72 Å
Volume 804.5 Å³ per formula unit, formation energy -3.021 eV/atom

---

### Mg14VFe
Space group P-6m2 (No. 187), 16 atoms in the conventional cell
Cell: a = 6.248 Å, c = 9.955 Å
Mg ×3 at 0.9992 0.4996 0.0000; neighbours 10 Mg at 3.07–3.13 Å, 2 Fe at 3.12 Å
Mg ×3 at 0.0034 0.5017 0.5000; neighbours 10 Mg at 3.07–3.16 Å, 2 V at 3.12 Å
Mg ×6 at 0.1600 0.8400 0.2465; neighbours 10 Mg at 3.00–3.25 Å, 1 Fe at 3.00 Å, 1 V at 3.06 Å
Mg ×2 at 0.6667 0.3333 0.2518; neighbours 12 Mg at 3.07–3.13 Å
V ×1 at 0.0000 0.0000 0.5000; neighbours 12 Mg at 3.06–3.12 Å
Fe ×1 at 0.0000 0.0000 0.0000; neighbours 12 Mg at 3.00–3.12 Å
Volume 336.6 Å³ per formula unit, formation energy 0.149 eV/atom
Same arrangement of atoms: NaMg14W, Mg14LaCo, Mg14VAl, SrMg14Ti

---

### InH7N2OF4
Space group P2_12_12_1 (No. 19), 60 atoms in the conventional cell
Cell: a = 6.718 Å, b = 8.488 Å, c = 9.321 Å
In ×4 at 0.8622 0.2110 0.4532; neighbours 6 F at 2.03–2.17 Å, 1 O at 2.19 Å
H ×4 at 0.9949 0.9852 0.2520; neighbours 1 O at 0.98 Å
H ×4 at 0.7671 0.0124 0.2154; neighbours 1 O at 0.98 Å
H ×4 at 0.9467 0.0733 0.9102; neighbours 1 N at 1.02 Å
H ×4 at 0.0861 0.1799 0.8074; neighbours 1 N at 1.02 Å
H ×4 at 0.7824 0.2866 0.7825; neighbours 1 N at 1.03 Å
H ×4 at 0.7417 0.2809 0.9596; neighbours 1 N at 1.03 Å
H ×4 at 0.9116 0.4047 0.8910; neighbours 1 N at 1.03 Å
N ×4 at 0.0092 0.1822 0.9017; neighbours 2 H at 1.02 Å, 1 N at 1.44 Å
N ×4 at 0.8497 0.2940 0.8818; neighbours 3 H at 1.03 Å, 1 N at 1.44 Å
O ×4 at 0.8683 0.0252 0.2905; neighbours 2 H at 0.98 Å, 1 In at 2.19 Å
F ×4 at 0.5538 0.1578 0.4035; neighbours 2 In at 2.16 Å
F ×4 at 0.8191 0.3994 0.3223; neighbours 1 In at 2.03 Å
F ×4 at 0.8891 0.0268 0.5936; neighbours 1 In at 2.05 Å
F ×4 at 0.6679 0.3081 0.6150; neighbours 2 In at 2.16 Å
Volume 132.9 Å³ per formula unit, formation energy -1.279 eV/atom

---

### KZnNdWO6
Space group F-43m (No. 216), 40 atoms in the conventional cell
Cell: a = 7.856 Å
K ×4 at 0.2500 0.7500 0.7500; neighbours 12 O at 2.78 Å
Nd ×4 at 0.7500 0.7500 0.7500; neighbours 12 O at 2.78 Å
Zn ×4 at 0.0000 0.0000 0.5000; neighbours 6 O at 2.03 Å
W ×4 at 0.0000 0.0000 0.0000; neighbours 6 O at 1.90 Å
O ×24 at 0.7585 0.5000 0.5000; neighbours 1 W at 1.90 Å, 1 Zn at 2.03 Å, 2 Nd at 2.78 Å, 2 K at 2.78 Å
Volume 121.2 Å³ per formula unit, formation energy -2.496 eV/atom
Same arrangement of atoms: BaLaCrMoO6, BaSmEuSbO6, NaLaInNbO6, NaSrPrWO6